## Solid-state reactions, energies at 0 K (computed, machine-learned potential)

Ga2Se3 + 2 LuN → 2 GaN + Lu2Se3   -155 ± 30 kJ/mol
K2Te + BeI2 → 2 KI + BeTe   -212 ± 17 kJ/mol
Li2O + CdF2 → 2 LiF + CdO   -190 ± 10 kJ/mol
4 RbCl + ZrTe2 → 2 Rb2Te + ZrCl4   374 ± 30 kJ/mol
3 CaS + 2 AlI3 → 3 CaI2 + Al2S3   -219 ± 30 kJ/mol
Y2Se3 + La2O3 → Y2O3 + La2Se3   -183 ± 30 kJ/mol
Na2Se + 2 CsBr → 2 NaBr + Cs2Se   83 ± 20 kJ/mol
2 La2S3 + 3 HfBr4 → 4 LaBr3 + 3 HfS2   -556 ± 60 kJ/mol
2 Sc2Te3 + 3 HfS2 → 2 Sc2S3 + 3 HfTe2   -70 ± 60 kJ/mol
NaCl + CsF → NaF + CsCl   -52 ± 3 kJ/mol

2 NaF + BaO = Na2O + BaF2   78 ± 10 kJ/mol
2 Ag3N + 3 CdS = 3 Ag2S + Cd3N2   -35 ± 50 kJ/mol

Li2S + K2Te -> Li2Te + K2S
Formation energies (kJ/mol): Li2S -447.1; K2Te -343.2; Li2Te -347.7; K2S -362.9.
ΔE = 1×(-347.7) + 1×(-362.9) − 1×(-447.1) − 1×(-343.2) ≈ 80 ± 17 kJ/mol

Na2S + 2 KBr -> 2 NaBr + K2S
Formation energies (kJ/mol): Na2S -372; KBr -387; NaBr -355; K2S -363.
ΔE = 2×(-355) + 1×(-363) − 1×(-372) − 2×(-387) = 73 ± 15 kJ/mol

MgF2 + SrCl2 -> MgCl2 + SrF2
Formation energies (kJ/mol): MgF2 -1127.3; SrCl2 -837.4; MgCl2 -643.6; SrF2 -1231.9.
ΔE = 1×(-643.6) + 1×(-1231.9) − 1×(-1127.3) − 1×(-837.4) ≈ 89 ± 4 kJ/mol